Relaxed crystal structures (computed, ±0.7 kcal/mol per atom)

MgMn5CrP6O24
Space group P1 (No. 1), 37 atoms in the conventional cell
Cell: a = 8.521 Å, b = 8.573 Å, c = 8.575 Å, α = 60.48 °, β = 60.35 °, γ = 88.72 °
Mg ×1 at 0.6364 0.8642 0.7591; neighbours 6 O at 1.96–2.33 Å
Mn ×1 at 0.9968 0.0015 0.9911; neighbours 6 O at 2.15–2.30 Å
Mn ×1 at 0.7092 0.2343 0.5185; neighbours 6 O at 1.89–2.25 Å, 1 Mn at 2.67 Å
Mn ×1 at 0.4797 0.4751 0.0228; neighbours 6 O at 2.12–2.30 Å
Mn ×1 at 0.8860 0.6020 0.2567; neighbours 6 O at 1.85–2.44 Å, 1 Mn at 2.67 Å
Mn ×1 at 0.3421 0.0375 0.3102; neighbours 6 O at 1.85–2.28 Å
Cr ×1 at 0.1469 0.4240 0.7127; neighbours 6 O at 1.87–2.04 Å
P ×1 at 0.9541 0.7305 0.5104; neighbours 4 O at 1.50–1.59 Å
P ×1 at 0.5321 0.7209 0.2333; neighbours 4 O at 1.51–1.58 Å
P ×1 at 0.2539 0.7426 0.7862; neighbours 4 O at 1.51–1.55 Å
P ×1 at 0.7532 0.2537 0.1936; neighbours 4 O at 1.50–1.59 Å
P ×1 at 0.4327 0.2216 0.8327; neighbours 4 O at 1.51–1.56 Å
P ×1 at 0.0389 0.2355 0.5106; neighbours 4 O at 1.53–1.55 Å
O ×1 at 0.4796 0.9004 0.2020; neighbours 1 P at 1.52 Å, 1 Mn at 1.89 Å
O ×1 at 0.3401 0.9181 0.5594; neighbours 1 P at 1.53 Å, 1 Mn at 1.85 Å
O ×1 at 0.0829 0.9125 0.4165; neighbours 1 P at 1.50 Å, 1 Mn at 2.00 Å
O ×1 at 0.9477 0.7647 0.3135; neighbours 1 P at 1.59 Å, 2 Mn at 1.85–2.30 Å
O ×1 at 0.0266 0.5641 0.5815; neighbours 1 P at 1.51 Å, 1 Cr at 1.87 Å
O ×1 at 0.7544 0.6864 0.6960; neighbours 1 P at 1.53 Å, 1 Mg at 1.96 Å, 1 Mn at 2.30 Å
O ×1 at 0.7344 0.7585 0.1896; neighbours 1 P at 1.58 Å, 2 Mn at 1.92–2.28 Å
O ×1 at 0.5490 0.6905 0.0648; neighbours 1 P at 1.53 Å, 1 Mg at 1.98 Å, 1 Mn at 2.19 Å
O ×1 at 0.8005 0.4164 0.2167; neighbours 1 P at 1.59 Å, 2 Mn at 1.96–2.00 Å
O ×1 at 0.4033 0.7046 0.8395; neighbours 1 P at 1.53 Å, 1 Mg at 2.03 Å, 1 Mn at 2.16 Å
O ×1 at 0.9153 0.2426 0.0171; neighbours 1 P at 1.51 Å, 1 Cr at 2.04 Å, 1 Mn at 2.25 Å
O ×1 at 0.6055 0.3892 0.6176; neighbours 1 P at 1.56 Å, 2 Mn at 1.89–2.44 Å
O ×1 at 0.3966 0.5472 0.4549; neighbours 1 P at 1.51 Å, 1 Cr at 1.92 Å
O ×1 at 0.0989 0.7874 0.9416; neighbours 1 P at 1.55 Å, 2 Mn at 2.04–2.15 Å
O ×1 at 0.5876 0.2702 0.1744; neighbours 1 P at 1.50 Å, 2 Mn at 2.12–2.28 Å
O ×1 at 0.1669 0.5693 0.8175; neighbours 1 P at 1.51 Å, 1 Cr at 1.91 Å
O ×1 at 0.4180 0.2256 0.0134; neighbours 1 P at 1.51 Å, 2 Mn at 1.97–2.26 Å
O ×1 at 0.2482 0.2199 0.8480; neighbours 1 P at 1.51 Å, 1 Cr at 2.02 Å, 1 Mn at 2.22 Å
O ×1 at 0.2263 0.2377 0.3414; neighbours 1 P at 1.53 Å, 2 Mn at 2.03–2.27 Å
O ×1 at 0.9883 0.4104 0.3875; neighbours 1 P at 1.55 Å, 2 Mn at 1.95–2.25 Å
O ×1 at 0.0629 0.2292 0.6792; neighbours 1 P at 1.53 Å, 1 Cr at 2.03 Å, 1 Mn at 2.17 Å
O ×1 at 0.8659 0.0730 0.6311; neighbours 1 P at 1.53 Å, 1 Mg at 2.08 Å, 1 Mn at 2.12 Å
O ×1 at 0.7054 0.0839 0.4158; neighbours 1 P at 1.56 Å, 1 Mn at 1.89 Å, 1 Mg at 2.33 Å
O ×1 at 0.4961 0.0581 0.8103; neighbours 1 P at 1.56 Å, 1 Mn at 1.93 Å, 1 Mg at 2.12 Å
Volume 453.0 Å³ per formula unit, formation energy -2043 kcal/mol

MgMn5CrP6O24
Space group P1 (No. 1), 37 atoms in the conventional cell
Cell: a = 8.287 Å, b = 8.372 Å, c = 8.487 Å, α = 116.86 °, β = 92.28 °, γ = 119.10 °
Mg ×1 at 0.0977 0.8697 0.6173; neighbours 7 O at 2.02–2.57 Å
Mn ×1 at 0.0341 0.0488 0.0549; neighbours 5 O at 2.13–2.22 Å
Mn ×1 at 0.6485 0.7139 0.3530; neighbours 6 O at 1.90–2.32 Å
Mn ×1 at 0.5113 0.0150 0.4892; neighbours 6 O at 2.08–2.40 Å
Mn ×1 at 0.8396 0.2729 0.1346; neighbours 6 O at 1.86–2.17 Å
Mn ×1 at 0.3611 0.3217 0.6690; neighbours 5 O at 1.84–1.95 Å
Cr ×1 at 0.1475 0.7119 0.8586; neighbours 6 O at 1.89–2.05 Å
P ×1 at 0.5550 0.8034 0.0533; neighbours 4 O at 1.50–1.56 Å
P ×1 at 0.2498 0.5297 0.4701; neighbours 4 O at 1.51–1.54 Å
P ×1 at 0.9672 0.2047 0.7525; neighbours 4 O at 1.51–1.57 Å
P ×1 at 0.0209 0.7637 0.2288; neighbours 4 O at 1.50–1.55 Å
P ×1 at 0.7459 0.4792 0.5343; neighbours 4 O at 1.50–1.57 Å
P ×1 at 0.4503 0.2013 0.9501; neighbours 4 O at 1.49–1.60 Å
O ×1 at 0.2619 0.3892 0.5291; neighbours 1 P at 1.51 Å, 1 Mn at 1.84 Å
O ×1 at 0.1067 0.1368 0.6745; neighbours 1 P at 1.57 Å, 1 Mn at 1.93 Å, 1 Mg at 2.02 Å
O ×1 at 0.5325 0.5998 0.9062; neighbours 1 P at 1.50 Å, 1 Mn at 1.95 Å
O ×1 at 0.7615 0.9953 0.0929; neighbours 1 P at 1.55 Å, 2 Mn at 1.93–2.15 Å
O ×1 at 0.4011 0.8352 0.0054; neighbours 1 P at 1.50 Å, 1 Cr at 1.89 Å
O ×1 at 0.5458 0.8113 0.2397; neighbours 1 P at 1.56 Å, 2 Mn at 1.91–2.18 Å
O ×1 at 0.1037 0.3713 0.2687; neighbours 1 P at 1.54 Å, 2 Mn at 1.99–2.21 Å
O ×1 at 0.4456 0.6927 0.4696; neighbours 1 P at 1.53 Å, 2 Mn at 1.96–2.40 Å
O ×1 at 0.9269 0.5234 0.1336; neighbours 1 P at 1.50 Å, 1 Mn at 1.86 Å
O ×1 at 0.7746 0.0668 0.5950; neighbours 1 P at 1.52 Å, 2 Mn at 2.08–2.32 Å
O ×1 at 0.0901 0.8413 0.0958; neighbours 1 P at 1.54 Å, 1 Cr at 2.01 Å, 1 Mn at 2.16 Å
O ×1 at 0.7918 0.3385 0.3869; neighbours 1 P at 1.50 Å, 1 Mn at 2.06 Å
O ×1 at 0.1868 0.6668 0.6085; neighbours 1 P at 1.54 Å, 1 Cr at 2.05 Å, 1 Mg at 2.13 Å
O ×1 at 0.9413 0.1527 0.9044; neighbours 1 P at 1.53 Å, 2 Mn at 2.13–2.17 Å
O ×1 at 0.1964 0.8847 0.4051; neighbours 1 P at 1.55 Å, 1 Mg at 2.04 Å, 1 Mn at 2.21 Å
O ×1 at 0.0678 0.4427 0.8275; neighbours 1 P at 1.51 Å, 1 Cr at 1.89 Å
O ×1 at 0.5432 0.3204 0.5306; neighbours 1 P at 1.54 Å, 2 Mn at 1.95–2.29 Å
O ×1 at 0.8924 0.6268 0.7339; neighbours 1 P at 1.53 Å, 1 Cr at 1.94 Å, 1 Mg at 2.57 Å
O ×1 at 0.4389 0.1882 0.7584; neighbours 1 P at 1.58 Å, 2 Mn at 1.92–2.38 Å, 1 Mg at 2.46 Å
O ×1 at 0.5960 0.1487 0.9706; neighbours 1 P at 1.50 Å, 1 Mn at 1.88 Å
O ×1 at 0.2331 0.0046 0.8983; neighbours 1 P at 1.60 Å, 1 Cr at 2.04 Å, 1 Mg at 2.08 Å, 1 Mn at 2.22 Å
O ×1 at 0.4799 0.3975 0.1150; neighbours 1 P at 1.49 Å, 1 Mn at 2.10 Å
O ×1 at 0.8764 0.8234 0.2866; neighbours 1 P at 1.53 Å, 1 Mn at 1.90 Å
O ×1 at 0.7706 0.6574 0.4998; neighbours 1 P at 1.57 Å, 1 Mn at 1.92 Å, 1 Mg at 2.24 Å
Volume 432.8 Å³ per formula unit, formation energy -2082 kcal/mol

* * *

Relaxed crystal structures (±3 kJ/mol per atom)

MgMn3Cr2VP6O24
Space group P1 (No. 1), 37 atoms in the conventional cell
Cell: a = 7.863 Å, b = 8.424 Å, c = 8.525 Å, α = 118.72 °, β = 105.57 °, γ = 100.60 °
Mg ×1 at 0.8809 0.3696 0.5232
Mn ×1 at 0.0610 0.6399 0.4096
Mn ×1 at 0.5622 0.8496 0.6894
Mn ×1 at 0.0532 0.3416 0.8375
V ×1 at 0.4140 0.1281 0.2860
Cr ×1 at 0.9907 0.9899 0.9945
Cr ×1 at 0.5071 0.5093 0.0063
P ×1 at 0.7085 0.9363 0.4062
P ×1 at 0.7020 0.5312 0.7307
P ×1 at 0.7142 0.2494 0.1059
P ×1 at 0.2670 0.7339 0.8629
P ×1 at 0.2836 0.4486 0.2462
P ×1 at 0.2863 0.0783 0.6003
O ×1 at 0.8765 0.4908 0.8051
O ×1 at 0.8882 0.3689 0.3037
O ×1 at 0.8769 0.1333 0.5173
O ×1 at 0.7069 0.8825 0.5548
O ×1 at 0.5261 0.9741 0.3339
O ×1 at 0.7113 0.7728 0.2224
O ×1 at 0.7654 0.7408 0.7779
O ×1 at 0.5505 0.5007 0.7969
O ×1 at 0.4413 0.8194 0.8453
O ×1 at 0.6802 0.3780 0.0347
O ×1 at 0.2204 0.9004 0.0192
O ×1 at 0.3293 0.5986 0.4609
O ×1 at 0.6220 0.3878 0.5028
O ×1 at 0.7731 0.0896 0.9685
O ×1 at 0.2935 0.6013 0.9356
O ×1 at 0.5496 0.1654 0.1433
O ×1 at 0.4506 0.4932 0.2021
O ×1 at 0.2281 0.2389 0.2023
O ×1 at 0.2833 0.2508 0.7841
O ×1 at 0.4573 0.0300 0.6615
O ×1 at 0.2977 0.1339 0.4489
O ×1 at 0.1011 0.9092 0.4980
O ×1 at 0.0934 0.6258 0.6679
O ×1 at 0.1045 0.4516 0.1222
Volume 443.1 Å³ per formula unit, formation energy -8697 kJ/mol

---

MgMn3Cr2VP6O24
Space group P1 (No. 1), 37 atoms in the conventional cell
Cell: a = 7.913 Å, b = 8.319 Å, c = 8.497 Å, α = 109.09 °, β = 117.35 °, γ = 98.69 °
Mg ×1 at 0.2313 0.5337 0.1554
Mn ×1 at 0.4051 0.8735 0.5265
Mn ×1 at 0.1168 0.8259 0.6914
Mn ×1 at 0.7415 0.4084 0.7715
V ×1 at 0.8631 0.1598 0.2997
Cr ×1 at 0.0210 0.0045 0.0095
Cr ×1 at 0.4981 0.4940 0.9851
P ×1 at 0.4039 0.8620 0.1258
P ×1 at 0.6666 0.4626 0.3957
P ×1 at 0.0551 0.2023 0.7421
P ×1 at 0.9511 0.7745 0.2332
P ×1 at 0.2937 0.5121 0.5704
P ×1 at 0.6381 0.1474 0.8841
O ×1 at 0.5951 0.3636 0.4855
O ×1 at 0.0200 0.3435 0.8807
O ×1 at 0.3968 0.9161 0.3082
O ×1 at 0.2119 0.8838 0.9701
O ×1 at 0.5946 0.9701 0.1520
O ×1 at 0.3564 0.6541 0.0383
O ×1 at 0.8150 0.6543 0.5411
O ×1 at 0.4861 0.4459 0.2018
O ×1 at 0.1056 0.8363 0.4567
O ×1 at 0.2649 0.2765 0.7861
O ×1 at 0.9737 0.9517 0.2067
O ×1 at 0.1898 0.6224 0.6534
O ×1 at 0.7841 0.3447 0.3210
O ×1 at 0.0300 0.0300 0.7783
O ×1 at 0.7417 0.6963 0.1871
O ×1 at 0.8947 0.1399 0.5233
O ×1 at 0.4895 0.5278 0.7526
O ×1 at 0.1479 0.3149 0.4276
O ×1 at 0.6618 0.3481 0.9688
O ×1 at 0.4449 0.0057 0.8177
O ×1 at 0.8314 0.1321 0.0414
O ×1 at 0.6520 0.1123 0.7034
O ×1 at 0.0032 0.6426 0.1043
O ×1 at 0.3449 0.5958 0.4510
Volume 438.2 Å³ per formula unit, formation energy -8721 kJ/mol

---

MgMn3Cr2VP6O24
Space group P1 (No. 1), 37 atoms in the conventional cell
Cell: a = 8.161 Å, b = 8.275 Å, c = 8.341 Å, α = 62.63 °, β = 63.48 °, γ = 62.79 °
Mg ×1 at 0.2468 0.8759 0.5984
Mn ×1 at 0.3337 0.3547 0.3554
Mn ×1 at 0.1503 0.1521 0.1428
Mn ×1 at 0.6557 0.6457 0.6545
V ×1 at 0.8426 0.8519 0.8623
Cr ×1 at 0.9964 0.0018 0.0093
Cr ×1 at 0.5046 0.4914 0.4928
P ×1 at 0.0586 0.7567 0.4424
P ×1 at 0.4299 0.0497 0.7423
P ×1 at 0.7496 0.4428 0.0594
P ×1 at 0.2512 0.5534 0.9448
P ×1 at 0.5526 0.9575 0.2366
P ×1 at 0.9548 0.2543 0.5703
O ×1 at 0.4278 0.9173 0.6634
O ×1 at 0.6821 0.4619 0.9103
O ×1 at 0.8931 0.7088 0.4655
O ×1 at 0.0857 0.9150 0.2420
O ×1 at 0.0219 0.8246 0.6021
O ×1 at 0.2577 0.6023 0.4340
O ×1 at 0.2335 0.0726 0.8993
O ×1 at 0.4418 0.2484 0.6040
O ×1 at 0.1711 0.3976 0.0004
O ×1 at 0.6014 0.4379 0.2560
O ×1 at 0.1005 0.7665 0.9080
O ×1 at 0.4120 0.0283 0.1280
O ×1 at 0.6080 0.9506 0.8089
O ×1 at 0.9084 0.2373 0.0900
O ×1 at 0.3896 0.5726 0.7364
O ×1 at 0.8310 0.6007 0.9997
O ×1 at 0.5160 0.7689 0.4004
O ×1 at 0.7636 0.9096 0.1052
O ×1 at 0.7579 0.3914 0.5404
O ×1 at 0.0830 0.1455 0.4252
O ×1 at 0.9180 0.0935 0.7713
O ×1 at 0.0734 0.3447 0.5748
O ×1 at 0.3209 0.5343 0.0907
O ×1 at 0.5247 0.1031 0.3115
Volume 424.5 Å³ per formula unit, formation energy -8706 kJ/mol

---

MgMnCrS4
Space group Imma (No. 74), 28 atoms in the conventional cell
Cell: a = 7.048 Å, b = 7.089 Å, c = 10.573 Å
Mg ×4 at 0.5000 0.7500 0.6308
Mn ×4 at 0.2500 0.2500 0.7500
Cr ×4 at 0.0000 0.5000 0.5000
S ×8 at 0.2292 0.7500 0.4948
S ×8 at 0.0000 0.0228 0.7289
Volume 132.1 Å³ per formula unit, formation energy -737 kJ/mol